Reaction energies between solids at 0 K (computed)

3 ZnBr2 + Lu2Te3 = 3 ZnTe + 2 LuBr3   -166 ± 40 kJ/mol
Ga2Te3 + 2 GdN = 2 GaN + Gd2Te3   -182 ± 30 kJ/mol

3 CsI + LaCl3 → 3 CsCl + LaI3   28 ± 1.7 kcal/mol
Ag2O + CdBr2 → 2 AgBr + CdO   -25 ± 2 kcal/mol
BeBr2 + ZnF2 → BeF2 + ZnBr2   -55 ± 1 kcal/mol
2 Zn3N2 + 3 ZrO2 → 6 ZnO + Zr3N4   23 ± 15 kcal/mol